Relaxed crystal structures (calculated, ±0.03 eV/atom)

Ba5AlIr2O11
Space group Pnma (No. 62), 76 atoms in the conventional cell
Cell: a = 18.594 Å, b = 5.728 Å, c = 11.077 Å
Ba ×4 at 0.0269 0.7500 0.1042; neighbours 11 O at 2.66–3.03 Å
Ba ×4 at 0.2513 0.2500 0.3705; neighbours 9 O at 2.51–3.07 Å
Ba ×4 at 0.3258 0.7500 0.5448; neighbours 9 O at 2.55–3.61 Å
Ba ×4 at 0.4252 0.2500 0.9702; neighbours 11 O at 2.76–3.43 Å
Ba ×4 at 0.3610 0.7500 0.1879; neighbours 9 O at 2.67–2.87 Å
Al ×4 at 0.1877 0.7500 0.2359; neighbours 4 O at 1.73–1.75 Å
Ir ×4 at 0.0637 0.7500 0.7880; neighbours 6 O at 1.91–2.06 Å, 1 Ir at 2.52 Å
Ir ×4 at 0.0630 0.2500 0.2930; neighbours 6 O at 1.94–2.05 Å, 1 Ir at 2.52 Å
O ×4 at 0.5305 0.2500 0.3842; neighbours 2 Ir at 2.05 Å, 4 Ba at 2.66–2.87 Å
O ×8 at 0.3659 0.5011 0.7465; neighbours 1 Al at 1.75 Å, 1 Ir at 2.01 Å, 4 Ba at 2.75–3.07 Å
O ×4 at 0.2282 0.7500 0.0949; neighbours 1 Al at 1.73 Å, 4 Ba at 2.51–3.09 Å
O ×8 at 0.5153 0.5161 0.8275; neighbours 2 Ir at 2.01–2.06 Å, 4 Ba at 2.76–3.01 Å
O ×4 at 0.2536 0.2500 0.8569; neighbours 1 Al at 1.73 Å, 5 Ba at 2.55–3.43 Å
O ×8 at 0.6013 0.5143 0.6070; neighbours 1 Ir at 1.91 Å, 5 Ba at 2.64–3.07 Å
O ×4 at 0.6011 0.2500 0.0442; neighbours 1 Ir at 1.94 Å, 5 Ba at 2.67–3.37 Å
O ×4 at 0.6509 0.7500 0.8137; neighbours 1 Ir at 1.98 Å, 5 Ba at 2.73–3.61 Å
Volume 294.9 Å³ per formula unit, formation energy -2.451 eV/atom

KBaAl3Si5O16
Space group P1 (No. 1), 26 atoms in the conventional cell
Cell: a = 7.197 Å, b = 7.767 Å, c = 7.822 Å, α = 113.17 °, β = 103.92 °, γ = 103.79 °
K ×1 at 0.8754 0.7146 0.7231; neighbours 10 O at 2.66–3.47 Å
Ba ×1 at 0.1341 0.2740 0.2874; neighbours 10 O at 2.67–3.31 Å
Al ×1 at 0.6520 0.1803 0.4146; neighbours 4 O at 1.71–1.75 Å
Al ×1 at 0.2244 0.8265 0.1935; neighbours 4 O at 1.72–1.75 Å
Al ×1 at 0.2210 0.1917 0.8255; neighbours 4 O at 1.72–1.76 Å
Si ×1 at 0.7755 0.1766 0.8103; neighbours 4 O at 1.59–1.64 Å
Si ×1 at 0.7700 0.8028 0.1631; neighbours 4 O at 1.60–1.63 Å
Si ×1 at 0.6555 0.4129 0.1777; neighbours 4 O at 1.60–1.63 Å
Si ×1 at 0.3442 0.5867 0.8221; neighbours 4 O at 1.58–1.64 Å
Si ×1 at 0.3457 0.8255 0.5887; neighbours 4 O at 1.59–1.64 Å
O ×1 at 0.9915 0.1454 0.8708; neighbours 1 Si at 1.62 Å, 1 Al at 1.76 Å, 1 Ba at 2.83 Å, 1 K at 2.90 Å
O ×1 at 0.9844 0.8492 0.1311; neighbours 1 Si at 1.60 Å, 1 Al at 1.75 Å, 1 K at 2.77 Å, 1 Ba at 2.84 Å
O ×1 at 0.7649 0.3102 0.0262; neighbours 2 Si at 1.63 Å, 1 Ba at 3.08 Å
O ×1 at 0.7659 0.0166 0.2999; neighbours 1 Si at 1.60 Å, 1 Al at 1.75 Å, 1 Ba at 2.96 Å
O ×1 at 0.7366 0.3842 0.3706; neighbours 1 Si at 1.60 Å, 1 Al at 1.75 Å, 1 K at 2.66 Å, 1 Ba at 3.31 Å
O ×1 at 0.7578 0.2838 0.6743; neighbours 1 Si at 1.59 Å, 1 Al at 1.74 Å, 1 K at 3.09 Å
O ×1 at 0.7429 0.6558 0.2630; neighbours 2 Si at 1.62 Å, 1 K at 3.30 Å
O ×1 at 0.3877 0.0766 0.3186; neighbours 2 Al at 1.71 Å, 1 Ba at 2.67 Å
O ×1 at 0.4086 0.3177 0.0692; neighbours 1 Si at 1.61 Å, 1 Al at 1.75 Å, 1 Ba at 2.95 Å
O ×1 at 0.5928 0.6830 0.9383; neighbours 2 Si at 1.62 Å, 1 K at 2.96 Å
O ×1 at 0.5942 0.9518 0.6950; neighbours 2 Si at 1.63 Å, 1 K at 3.07 Å
O ×1 at 0.2542 0.3442 0.7125; neighbours 1 Si at 1.61 Å, 1 Al at 1.74 Å, 1 Ba at 3.01 Å
O ×1 at 0.2631 0.7154 0.3482; neighbours 1 Si at 1.61 Å, 1 Al at 1.75 Å, 1 Ba at 3.14 Å
O ×1 at 0.3033 0.6321 0.6316; neighbours 2 Si at 1.64 Å, 1 Ba at 2.72 Å, 1 K at 3.47 Å
O ×1 at 0.2226 0.9580 0.6821; neighbours 1 Si at 1.59 Å, 1 Al at 1.72 Å, 1 K at 2.92 Å
O ×1 at 0.2315 0.6844 0.9626; neighbours 1 Si at 1.58 Å, 1 Al at 1.73 Å, 1 K at 2.91 Å
Volume 362.0 Å³ per formula unit, formation energy -3.310 eV/atom

BaLaAlO4
Space group P2_12_12_1 (No. 19), 28 atoms in the conventional cell
Cell: a = 5.802 Å, b = 7.233 Å, c = 9.815 Å
Ba ×4 at 0.5116 0.5880 0.9187; neighbours 11 O at 2.53–3.60 Å
La ×4 at 0.0173 0.7521 0.6964; neighbours 8 O at 2.39–2.68 Å
Al ×4 at 0.5166 0.0278 0.9163; neighbours 4 O at 1.75–1.77 Å
O ×4 at 0.2586 0.9858 0.8272; neighbours 1 Al at 1.76 Å, 2 La at 2.52–2.54 Å, 3 Ba at 2.85–3.35 Å
O ×4 at 0.6163 0.2514 0.9496; neighbours 1 Al at 1.75 Å, 2 Ba at 2.53–3.60 Å, 2 La at 2.54–2.56 Å
O ×4 at 0.7424 0.9376 0.8162; neighbours 1 Al at 1.76 Å, 2 La at 2.39–2.67 Å, 3 Ba at 2.94–3.04 Å
O ×4 at 0.9948 0.0846 0.5760; neighbours 1 Al at 1.77 Å, 2 La at 2.54–2.68 Å, 3 Ba at 2.83–2.94 Å
Volume 103.0 Å³ per formula unit, formation energy -3.521 eV/atom

---

Relaxed crystal structures (±5 kJ/mol per atom)

### BaAlO3
Space group Pm-3m (No. 221), 5 atoms in the conventional cell
Cell: a = 3.901 Å
Ba ×1 at 0.5000 0.5000 0.5000
Al ×1 at 0.0000 0.0000 0.0000
O ×3 at 0.0000 0.0000 0.5000
Volume 59.4 Å³ per formula unit, formation energy -1349 kJ/mol
Same arrangement of atoms: SrAuO3, ThTaN3, AcFeO3, RbAuBr3

### MgO
Space group P6_3mc (No. 186), 4 atoms in the conventional cell
Cell: a = 3.281 Å, c = 5.013 Å
Mg ×2 at 0.3333 0.6667 0.0046
O ×2 at 0.3333 0.6667 0.4000
Volume 23.4 Å³ per formula unit, formation energy -580 kJ/mol
Same arrangement of atoms: LiF, MgSe, ZnO, MnO

### TmAu
Space group Cmcm (No. 63), 8 atoms in the conventional cell
Cell: a = 3.627 Å, b = 10.785 Å, c = 4.565 Å
Tm ×4 at 0.5000 0.6410 0.7500
Au ×4 at 0.5000 0.9140 0.7500
Volume 44.6 Å³ per formula unit, formation energy -168 kJ/mol

### DyNiSi2
Space group Cmcm (No. 63), 16 atoms in the conventional cell
Cell: a = 3.968 Å, b = 16.404 Å, c = 3.935 Å
Dy ×4 at 0.0000 0.3936 0.7500
Si ×4 at 0.5000 0.2500 0.7500
Si ×4 at 0.5000 0.4599 0.2500
Ni ×4 at 0.5000 0.3229 0.2500
Volume 64.0 Å³ per formula unit, formation energy -328 kJ/mol

### Rb2NaVF6
Space group Fm-3m (No. 225), 40 atoms in the conventional cell
Cell: a = 8.397 Å
Rb ×8 at 0.7500 0.2500 0.7500
Na ×4 at 0.0000 0.5000 0.5000
V ×4 at 0.0000 0.0000 0.5000
F ×24 at 0.0000 0.2693 0.0000
Volume 148.0 Å³ per formula unit, formation energy -3085 kJ/mol
Same arrangement of atoms: K2ScInI6, Rb2AgTaI6, Sr2PrSbO6, K2LiCoF6

### Sc4FeSi7
Space group Pmm2 (No. 25), 12 atoms in the conventional cell
Cell: a = 3.629 Å, b = 3.818 Å, c = 14.053 Å
Sc ×1 at 0.5000 0.0000 0.1114
Sc ×1 at 0.5000 0.5000 0.5965
Sc ×1 at 0.0000 0.5000 0.4133
Sc ×1 at 0.0000 0.0000 0.8992
Fe ×1 at 0.5000 0.0000 0.4075
Si ×1 at 0.5000 0.5000 0.2671
Si ×1 at 0.5000 0.0000 0.7423
Si ×1 at 0.0000 0.0000 0.2691
Si ×1 at 0.0000 0.5000 0.7516
Si ×1 at 0.5000 0.5000 0.9458
Si ×1 at 0.0000 0.5000 0.0550
Si ×1 at 0.0000 0.0000 0.5412
Volume 194.7 Å³ per formula unit, formation energy -485 kJ/mol

### Na5SbO5
Space group C2 (No. 5), 22 atoms in the conventional cell
Cell: a = 10.604 Å, b = 4.515 Å, c = 6.342 Å, β = 108.83 °
Na ×4 at 0.6772 0.0010 0.3565
Na ×4 at 0.6976 0.0037 0.8221
Na ×2 at 0.0000 0.9898 0.0000
Sb ×2 at 0.0000 0.0346 0.5000
O ×4 at 0.6325 0.4949 0.3461
O ×4 at 0.6444 0.4985 0.7927
O ×2 at 0.0000 0.4730 0.5000
Volume 143.7 Å³ per formula unit, formation energy -1887 kJ/mol

### RbMg14FeO16
Space group Pmmm (No. 47), 32 atoms in the conventional cell
Cell: a = 4.377 Å, b = 8.496 Å, c = 8.573 Å
Rb ×1 at 0.0000 0.5000 0.5000
Mg ×1 at 0.0000 0.0000 0.0000
Mg ×1 at 0.0000 0.5000 0.0000
Mg ×2 at 0.5000 0.7491 0.5000
Mg ×2 at 0.5000 0.7491 0.0000
Mg ×2 at 0.5000 0.0000 0.2472
Mg ×2 at 0.5000 0.5000 0.2442
Mg ×4 at 0.0000 0.7488 0.2427
Fe ×1 at 0.0000 0.0000 0.5000
O ×2 at 0.0000 0.0000 0.2498
O ×2 at 0.0000 0.5000 0.2198
O ×4 at 0.5000 0.7514 0.2510
O ×1 at 0.5000 0.0000 0.5000
O ×1 at 0.5000 0.5000 0.5000
O ×1 at 0.5000 0.0000 0.0000
O ×1 at 0.5000 0.5000 0.0000
O ×2 at 0.0000 0.7830 0.5000
O ×2 at 0.0000 0.7584 0.0000
Volume 318.8 Å³ per formula unit, formation energy -8477 kJ/mol